# CdMnO2 polymorphs (computed, from a machine-learned potential, ±7 meV/atom)

A) R-3m, 47.2 Å³ per formula unit, energy above the lowest 0 meV/atom
   Mn: 6 O at 2.22 Å
   Cd: 6 O at 2.33 Å
   O: 3 Mn at 2.22 Å, 3 Cd at 2.33 Å

B) P4/mmm, 47.6 Å³ per formula unit, energy above the lowest 30 meV/atom
   Mn: 6 O at 2.28 Å
   Cd: 6 O at 2.28 Å
   O: 4 Mn at 2.28 Å, 2 Cd at 2.28 Å
   O: 4 Cd at 2.28 Å, 2 Mn at 2.28 Å


# CdMnS2 polymorphs

A) P3m1, 93.9 Å³ per formula unit, energy above the lowest 0 meV/atom
   Mn: 4 S at 2.44–2.45 Å
   Cd: 4 S at 2.51–2.53 Å
   S: 3 Mn at 2.45 Å, 1 Cd at 2.53 Å
   S: 1 Mn at 2.44 Å, 3 Cd at 2.51 Å
B) R3m, 93.7 Å³ per formula unit, energy above the lowest 3 meV/atom
   Mn: 4 S at 2.43–2.45 Å
   Cd: 4 S at 2.51 Å
   S: 3 Mn at 2.45 Å, 1 Cd at 2.52 Å
   S: 1 Mn at 2.43 Å, 3 Cd at 2.51 Å


# CdN polymorphs (±0.3 kcal/mol)

A) Fm-3m, 26.0 Å³ per formula unit, energy above the lowest 0.0 kcal/mol
   Cd: 6 N at 2.35 Å
   N: 6 Cd at 2.35 Å
B) P6_3/mmc, 26.7 Å³ per formula unit, energy above the lowest 4.4 kcal/mol
   Cd: 6 N at 2.38 Å
   N: 6 Cd at 2.38 Å
C) P-6m2, 27.0 Å³ per formula unit, energy above the lowest 6.4 kcal/mol
   Cd: 6 N at 2.38 Å
   N: 6 Cd at 2.38 Å
D) F-43m, 32.5 Å³ per formula unit, energy above the lowest 8.6 kcal/mol
   Cd: 4 N at 2.19 Å
   N: 4 Cd at 2.19 Å
E) Pm-3m, 25.5 Å³ per formula unit, energy above the lowest 13.5 kcal/mol
   Cd: 8 N at 2.55 Å
   N: 8 Cd at 2.55 Å


# CdN4Br6 polymorphs (±1.7 kcal/mol)

A) R-3c, 325.1 Å³ per formula unit, relative energy 42.2 kcal/mol
   Cd: 2 N at 1.95 Å
   Br: 1 N at 1.86 Å
   N: 0 to 2 Cd at 1.95 Å, 0 to 2 Br at 1.86 Å
B) P-1, 256.6 Å³ per formula unit, relative energy 0.0 kcal/mol
   Cd: 2 to 6 N at 2.13–2.52 Å, 0 to 4 Br at 2.97–3.17 Å
   Br: 1 to 2 N at 1.74–1.93 Å, 0 to 1 Cd at 2.97–3.17 Å
   N: 1 to 2 Br at 1.74–1.93 Å, 1 Cd at 2.13–2.52 Å


# CdNdTiSbO7 polymorphs (±7 kJ/mol)

a) Imma, 134.3 Å³ per formula unit, relative energy 0.6 kJ/mol
   Nd: 8 O at 2.27–2.57 Å
   Ti: 6 O at 1.94 Å
   Cd: 8 O at 2.16–2.62 Å
   Sb: 6 O at 1.95–2.00 Å
   O: 0 to 2 Ti at 1.94 Å, 0 to 2 Nd at 2.27–2.57 Å, 0 to 2 Sb at 1.95–2.00 Å, 0 to 2 Cd at 2.16–2.62 Å

b) P4_122, 134.4 Å³ per formula unit, relative energy 0.0 kJ/mol
   Nd: 8 O at 2.28–2.59 Å
   Ti: 6 O at 1.93–1.97 Å
   Cd: 6 O at 2.16–2.62 Å
   Sb: 6 O at 1.95–1.99 Å
   O: 0 to 2 Cd at 2.16–2.62 Å, 0 to 2 Nd at 2.28–2.59 Å, 0 to 2 Sb at 1.95–1.99 Å, 0 to 2 Ti at 1.93–1.97 Å


# CdO polymorphs (±1.3 kJ/mol)

1) P6_3mc, 31.9 Å³ per formula unit, energy above the lowest 15.4 kJ/mol; a = 3.630 Å, c = 5.584 Å
   Cd (0.667, 0.333, 0.495): 4 O at 2.18–2.21 Å
   O (0.667, 0.333, 0.890): 4 Cd at 2.18–2.21 Å

2) Fm-3m, 25.5 Å³ per formula unit, energy above the lowest 0.0 kJ/mol; a = 4.672 Å
   Cd (0.000, 0.000, 0.000): 6 O at 2.34 Å
   O (0.500, 0.000, 0.000): 6 Cd at 2.34 Å